Crystal structures (calculated, machine-learned potential, ±0.03 eV per atom)

### In2Se3
Space group R3m (No. 160), 15 atoms in the conventional cell
Cell: a = 3.975 Å, c = 29.467 Å
In ×3 at 0.0000 0.0000 0.2885; neighbours 4 Se at 2.43–2.71 Å
In ×3 at 0.6667 0.3333 0.0777; neighbours 6 Se at 2.62–3.15 Å
Se ×3 at 0.0000 0.0000 0.2061; neighbours 1 In at 2.43 Å
Se ×3 at 0.3333 0.6667 0.1206; neighbours 3 In at 2.62 Å
Se ×3 at 0.0000 0.0000 0.0043; neighbours 6 In at 2.71–3.15 Å
Volume 134.4 Å³ per formula unit, formation energy −1.37 eV per formula unit

### In2Se3
Space group P6_1 (No. 169), 30 atoms in the conventional cell
Cell: a = 7.121 Å, c = 19.255 Å
In ×6 at 0.3293 0.9844 0.9998; neighbours 4 Se at 2.55–2.62 Å
In ×6 at 0.0081 0.6979 0.4719; neighbours 5 Se at 2.58–2.90 Å
Se ×6 at 0.6952 0.0422 0.6356; neighbours 3 In at 2.58–2.63 Å
Se ×6 at 0.6304 0.6607 0.4544; neighbours 3 In at 2.55–2.90 Å
Se ×6 at 0.9248 0.2691 0.8262; neighbours 3 In at 2.57–2.84 Å
Volume 140.9 Å³ per formula unit, formation energy −3.30 eV per formula unit
Same arrangement of atoms: Al2S3

### InSe
Space group R3m (No. 160), 12 atoms in the conventional cell
Cell: a = 3.996 Å, c = 24.921 Å
In ×3 at 0.0000 0.0000 0.1115; neighbours 3 Se at 2.63 Å, 1 In at 2.76 Å
In ×3 at 0.0000 0.0000 0.0007; neighbours 3 Se at 2.63 Å, 1 In at 2.76 Å
Se ×3 at 0.3333 0.6667 0.2835; neighbours 3 In at 2.63 Å
Se ×3 at 0.6667 0.3333 0.1620; neighbours 3 In at 2.63 Å
Volume 57.4 Å³ per formula unit, formation energy −1.26 eV per formula unit
Same arrangement of atoms: GaSe

### In6Se7
Space group P2_1/m (No. 11), 26 atoms in the conventional cell
Cell: a = 9.404 Å, b = 4.043 Å, c = 17.603 Å, β = 100.83 °
In ×2 at 0.0234 0.2500 0.2267; neighbours 7 Se at 3.11–3.42 Å
In ×2 at 0.1717 0.2500 0.0331; neighbours 6 Se at 2.64–2.88 Å
In ×2 at 0.5154 0.7500 0.1048; neighbours 6 Se at 2.67–2.91 Å
In ×2 at 0.8523 0.2500 0.5478; neighbours 6 Se at 2.72–2.80 Å
In ×2 at 0.5703 0.7500 0.6272; neighbours 5 Se at 2.63–3.44 Å, 1 In at 2.76 Å
In ×2 at 0.6807 0.2500 0.3133; neighbours 4 Se at 2.66–3.55 Å, 1 In at 2.76 Å
Se ×2 at 0.2596 0.2500 0.7735; neighbours 5 In at 2.66–3.34 Å
Se ×2 at 0.2525 0.7500 0.3184; neighbours 5 In at 2.68–3.17 Å
Se ×2 at 0.0305 0.7500 0.0929; neighbours 5 In at 2.64–3.11 Å
Se ×2 at 0.9424 0.2500 0.4082; neighbours 5 In at 2.70–3.42 Å
Se ×2 at 0.3771 0.2500 0.1587; neighbours 4 In at 2.65–3.55 Å
Se ×2 at 0.3360 0.2500 0.5047; neighbours 5 In at 2.63–3.44 Å
Se ×2 at 0.6695 0.2500 0.0327; neighbours 5 In at 2.70–2.91 Å
Volume 328.6 Å³ per formula unit, formation energy −7.99 eV per formula unit

### InSe
Space group C2/m (No. 12), 8 atoms in the conventional cell
Cell: a = 11.609 Å, b = 4.073 Å, c = 4.701 Å, β = 110.34 °
In ×4 at 0.1122 0.0000 0.9599; neighbours 3 Se at 2.66 Å, 1 In at 2.76 Å
Se ×4 at 0.3416 0.0000 0.3506; neighbours 3 In at 2.66 Å
Volume 52.1 Å³ per formula unit, formation energy −1.24 eV per formula unit

### In4Se3
Space group Pnnm (No. 58), 28 atoms in the conventional cell
Cell: a = 12.263 Å, b = 15.353 Å, c = 4.047 Å
In ×4 at 0.6045 0.0745 0.0000; neighbours 5 Se at 2.94–3.38 Å
In ×4 at 0.1456 0.0351 0.5000; neighbours 3 Se at 2.62–2.70 Å, 1 In at 2.74 Å
In ×4 at 0.0271 0.1865 0.5000; neighbours 2 In at 2.74–2.77 Å, 4 Se at 2.78–3.48 Å
In ×4 at 0.8409 0.2881 0.5000; neighbours 3 Se at 2.62–2.67 Å, 1 In at 2.77 Å
Se ×4 at 0.6555 0.5731 0.5000; neighbours 5 In at 2.62–3.48 Å
Se ×4 at 0.6404 0.2288 0.5000; neighbours 5 In at 2.62–3.15 Å
Se ×4 at 0.3507 0.0983 0.5000; neighbours 5 In at 2.67–3.38 Å
Volume 190.5 Å³ per formula unit, formation energy −3.68 eV per formula unit

* * *

Crystal structures (±0.7 kcal/mol per atom)

### In3Se
Space group Pm-3m (No. 221), 4 atoms in the conventional cell
Cell: a = 4.679 Å
In ×3 at 0.0000 0.5000 0.5000; neighbours 4 Se at 3.31 Å
Se ×1 at 0.0000 0.0000 0.0000; neighbours 12 In at 3.31 Å
Volume 102.4 Å³ per formula unit, formation energy −11 kcal/mol

### InSe
Space group P6_3/mmc (No. 194), 8 atoms in the conventional cell
Cell: a = 3.996 Å, c = 16.690 Å
In ×4 at 0.3333 0.6667 0.3328; neighbours 3 Se at 2.63 Å, 1 In at 2.76 Å
Se ×4 at 0.3333 0.6667 0.5919; neighbours 3 In at 2.63 Å
Volume 57.7 Å³ per formula unit, formation energy −29 kcal/mol

### In2Se
Space group Pnnm (No. 58), 24 atoms in the conventional cell
Cell: a = 11.228 Å, b = 15.258 Å, c = 3.830 Å
In ×4 at 0.6023 0.8716 0.0000; neighbours 2 Se at 2.86 Å
In ×4 at 0.7523 0.2479 0.0000; neighbours 3 Se at 2.78–2.96 Å
In ×4 at 0.1842 0.4798 0.0000; neighbours 3 Se at 2.74–2.78 Å
In ×4 at 0.0921 0.1152 0.0000; neighbours 3 Se at 2.83–3.13 Å
Se ×4 at 0.5731 0.1803 0.5000; neighbours 6 In at 2.74–3.13 Å
Se ×4 at 0.8448 0.0786 0.0000; neighbours 5 In at 2.78–3.04 Å
Volume 82.0 Å³ per formula unit, formation energy −19 kcal/mol